Crystal structures (calculated, ±0.05 eV/atom)

### Pd2Rh15S15
Space group Pm-3m (No. 221), 64 atoms in the conventional cell
Cell: a = 9.919 Å
Pd ×3 at 0.0000 0.5000 0.5000; neighbours 4 S at 2.42 Å, 2 Rh at 2.61 Å
Pd ×1 at 0.0000 0.0000 0.0000; neighbours 6 S at 2.36 Å
Rh ×24 at 0.6443 0.8560 0.1440; neighbours 4 S at 2.28–2.33 Å
Rh ×6 at 0.7368 0.5000 0.5000; neighbours 4 S at 2.28 Å, 1 Pd at 2.61 Å
S ×12 at 0.0000 0.6722 0.3278; neighbours 4 Rh at 2.33 Å, 1 Pd at 2.42 Å
S ×12 at 0.5000 0.7300 0.2700; neighbours 4 Rh at 2.28 Å
S ×6 at 0.7618 0.0000 0.0000; neighbours 4 Rh at 2.33 Å, 1 Pd at 2.36 Å
Volume 487.9 Å³ per formula unit, formation energy -0.439 eV/atom

---

### LuH18C3S3O18F9
Space group P6_3/m (No. 176), 104 atoms in the conventional cell
Cell: a = 13.622 Å, c = 7.212 Å
Lu ×2 at 0.6667 0.3333 0.7500; neighbours 9 O at 2.32–2.45 Å
H ×12 at 0.4558 0.1018 0.6420; neighbours 1 O at 0.97 Å
H ×12 at 0.4974 0.3641 0.9562; neighbours 1 O at 0.97 Å
H ×12 at 0.5134 0.2763 0.0694; neighbours 1 O at 0.97 Å
C ×6 at 0.2270 0.0065 0.2500; neighbours 3 F at 1.32 Å, 1 S at 1.83 Å
S ×6 at 0.3796 0.0584 0.2500; neighbours 3 O at 1.45 Å, 1 C at 1.83 Å
O ×6 at 0.4929 0.1477 0.7500; neighbours 2 H at 0.97 Å, 1 Lu at 2.45 Å
O ×12 at 0.5507 0.3380 0.9812; neighbours 2 H at 0.97 Å, 1 Lu at 2.32 Å
O ×6 at 0.4303 0.1805 0.2500; neighbours 1 S at 1.45 Å
O ×12 at 0.3985 0.0132 0.0808; neighbours 1 S at 1.45 Å
F ×6 at 0.1710 0.8940 0.2500; neighbours 1 C at 1.33 Å
F ×12 at 0.1987 0.0432 0.1006; neighbours 1 C at 1.32 Å
Volume 579.5 Å³ per formula unit, formation energy -1.480 eV/atom
Same arrangement of atoms: LaH18C3S3O18F9, GdH18C3S3O18F9, HoH18C3S3O18F9, YH18C3S3O18F9

---

### MnBO3
Space group P1 (No. 1), 5 atoms in the conventional cell
Cell: a = 3.051 Å, b = 4.059 Å, c = 4.534 Å, α = 65.66 °, β = 78.65 °, γ = 86.52 °
Mn ×1 at 0.9770 0.1418 0.1991; neighbours 6 O at 1.88–2.19 Å
B ×1 at 0.6121 0.5733 0.5773; neighbours 3 O at 1.37–1.39 Å
O ×1 at 0.9295 0.5623 0.3222; neighbours 1 B at 1.37 Å, 2 Mn at 1.99–2.19 Å
O ×1 at 0.4642 0.9222 0.5156; neighbours 1 B at 1.39 Å, 2 Mn at 1.88–2.17 Å
O ×1 at 0.5173 0.3004 0.8858; neighbours 1 B at 1.37 Å, 2 Mn at 1.90–2.08 Å
Volume 50.2 Å³ per formula unit, formation energy -2.232 eV/atom

---

### HgCrH18N6Cl5
Space group Fd-3c (No. 228), 992 atoms in the conventional cell, origin choice 2
Cell: a = 22.548 Å
H ×192 at 0.7112 0.9068 0.8073
H ×192 at 0.6823 0.9651 0.8384
H ×192 at 0.7507 0.4454 0.3549
N ×192 at 0.7208 0.9489 0.8210
Cl ×64 at 0.9359 0.3141 0.4359
Cl ×96 at 0.0831 0.3331 0.5000
Cr ×32 at 0.7500 0.5000 0.2500
Hg ×32 at 0.0000 0.2500 0.5000
Volume 358.2 Å³ per formula unit, formation energy -0.622 eV/atom
Same arrangement of atoms: CuCrH18N6Br5, CdCoH18N6Cl5